# Relaxed crystal structures (calculated, from a machine-learned potential, ±0.05 eV per atom)

### CuEuO2
Space group R-3m (No. 166), 12 atoms in the conventional cell
Cell: a = 3.620 Å, c = 17.015 Å
Eu ×3 at 0.0000 0.0000 0.5000; neighbours 6 O at 2.33 Å
Cu ×3 at 0.6667 0.3333 0.3333; neighbours 2 O at 1.82 Å
O ×6 at 0.3333 0.6667 0.5600; neighbours 1 Cu at 1.82 Å, 3 Eu at 2.33 Å
Volume 64.4 Å³ per formula unit, formation energy -9.55 eV per formula unit
Same arrangement of atoms: CuSmO2

---

### CuEuSeO
Space group P4/nmm (No. 129), 8 atoms in the conventional cell, origin choice 2
Cell: a = 3.911 Å, c = 8.668 Å
Eu ×2 at 0.2500 0.2500 0.6333; neighbours 4 O at 2.27 Å, 5 Se at 3.21–3.93 Å
Cu ×2 at 0.7500 0.2500 0.0000; neighbours 4 Se at 2.50 Å
Se ×2 at 0.2500 0.2500 0.1795; neighbours 4 Cu at 2.50 Å, 5 Eu at 3.21–3.93 Å
O ×2 at 0.7500 0.2500 0.5000; neighbours 4 Eu at 2.27 Å
Volume 66.3 Å³ per formula unit, formation energy -8.08 eV per formula unit
Same arrangement of atoms: CuSmSeO

---

### EuCu4P3
Space group P4/mmm (No. 123), 8 atoms in the conventional cell
Cell: a = 4.035 Å, c = 7.405 Å
Eu ×1 at 0.5000 0.5000 0.5000; neighbours 10 P at 3.06–3.70 Å, 8 Cu at 3.14 Å, 4 Eu at 4.03 Å
Cu ×4 at 0.5000 0.0000 0.8251; neighbours 4 P at 2.39 Å, 5 Cu at 2.59–2.85 Å, 2 Eu at 3.14 Å
P ×1 at 0.5000 0.5000 0.0000; neighbours 8 Cu at 2.40 Å, 2 Eu at 3.70 Å
P ×2 at 0.0000 0.0000 0.6510; neighbours 1 P at 2.24 Å, 4 Cu at 2.39 Å, 4 Eu at 3.06 Å
Volume 120.6 Å³ per formula unit, formation energy -3.93 eV per formula unit

---

### EuPdCu4
Space group P-6m2 (No. 187), 6 atoms in the conventional cell
Cell: a = 5.182 Å, c = 4.143 Å
Eu ×1 at 0.6667 0.3333 0.5000; neighbours 15 Cu at 2.99–3.32 Å, 3 Pd at 2.99 Å, 2 Eu at 4.14 Å
Cu ×1 at 0.3333 0.6667 0.5000; neighbours 6 Cu at 2.54 Å, 3 Pd at 2.99 Å, 3 Eu at 2.99 Å
Cu ×3 at 0.6597 0.8298 0.0000; neighbours 6 Cu at 2.54–2.65 Å, 2 Pd at 2.57 Å, 4 Eu at 3.32 Å
Pd ×1 at 0.0000 0.0000 0.5000; neighbours 9 Cu at 2.57–2.99 Å, 3 Eu at 2.99 Å
Volume 96.3 Å³ per formula unit, formation energy -1.37 eV per formula unit
Same arrangement of atoms: DyCo4Al, CeCu4Al, NdNi4Al, EuAg4Al


# Relaxed crystal structure (±0.03 eV/atom)

### CuPrEuS3
Space group Pnma (No. 62), 24 atoms in the conventional cell
Cell: a = 10.978 Å, b = 4.054 Å, c = 11.374 Å
Pr ×4 at 0.4882 0.7500 0.3171; neighbours 7 S at 2.84–2.96 Å
Eu ×4 at 0.3173 0.7500 0.9956; neighbours 8 S at 2.97–3.70 Å
Cu ×4 at 0.2441 0.7500 0.7138; neighbours 4 S at 2.31–2.36 Å
S ×4 at 0.2220 0.7500 0.3075; neighbours 2 Cu at 2.32 Å, 2 Pr at 2.92 Å, 3 Eu at 2.98–3.70 Å
S ×4 at 0.3858 0.7500 0.5577; neighbours 1 Cu at 2.36 Å, 3 Pr at 2.84–2.96 Å, 2 Eu at 3.10 Å
S ×4 at 0.0477 0.7500 0.6407; neighbours 1 Cu at 2.31 Å, 2 Pr at 2.88 Å, 3 Eu at 2.97–3.00 Å
Volume 126.6 Å³ per formula unit, formation energy -1.967 eV/atom